# Relaxed crystal structures (calculated, ±5 kJ/mol per atom)

Na3Cu
Space group Fm-3m (No. 225), 16 atoms in the conventional cell
Cell: a = 7.433 Å
Na ×8 at 0.7500 0.7500 0.2500; neighbours 10 Na at 3.22–3.72 Å, 4 Cu at 3.22 Å
Na ×4 at 0.0000 0.0000 0.0000; neighbours 8 Na at 3.22 Å, 6 Cu at 3.72 Å
Cu ×4 at 0.0000 0.5000 0.0000; neighbours 14 Na at 3.22–3.72 Å
Volume 102.7 Å³ per formula unit, formation energy 91 kJ/mol
Same arrangement of atoms: NbCr3, Ta3W, Na3Co, K3Sb

---

NaCu3
Space group Pm-3m (No. 221), 4 atoms in the conventional cell
Cell: a = 3.818 Å
Na ×1 at 0.5000 0.5000 0.5000; neighbours 12 Cu at 2.70 Å, 6 Na at 3.82 Å
Cu ×3 at 0.5000 0.0000 0.0000; neighbours 4 Na at 2.70 Å, 8 Cu at 2.70 Å
Volume 55.7 Å³ per formula unit, formation energy 129 kJ/mol
Same arrangement of atoms: TiPt3, YTl3, ZrRh3, NpAl3

---

NaCu2NbS4
Space group Ama2 (No. 40), 32 atoms in the conventional cell
Cell: a = 7.418 Å, b = 17.926 Å, c = 5.506 Å
Na ×4 at 0.2500 0.6720 0.6187; neighbours 4 S at 2.86–3.24 Å
Nb ×4 at 0.2500 0.8868 0.2298; neighbours 4 S at 2.26–2.34 Å, 4 Cu at 2.75 Å
Cu ×4 at 0.0000 0.5000 0.7504; neighbours 4 S at 2.31–2.33 Å, 2 Nb at 2.75 Å
Cu ×4 at 0.2500 0.8932 0.7310; neighbours 4 S at 2.33 Å, 2 Nb at 2.75 Å
S ×4 at 0.2500 0.7872 0.9781; neighbours 1 Nb at 2.26 Å, 1 Cu at 2.34 Å, 1 Na at 2.86 Å
S ×8 at 0.9995 0.8914 0.4762; neighbours 1 Nb at 2.30 Å, 2 Cu at 2.31–2.33 Å, 1 Na at 2.93 Å
S ×4 at 0.7500 0.5049 0.4937; neighbours 3 Cu at 2.33 Å, 1 Nb at 2.34 Å, 1 Na at 3.24 Å
Volume 183.0 Å³ per formula unit, formation energy -654 kJ/mol

---

NaCu3NiSe4
Space group P-43m (No. 215), 9 atoms in the conventional cell
Cell: a = 5.766 Å
Na ×1 at 0.0000 0.0000 0.0000; neighbours 4 Se at 2.68 Å
Cu ×3 at 0.5000 0.0000 0.5000; neighbours 4 Se at 2.44 Å
Ni ×1 at 0.5000 0.5000 0.5000; neighbours 4 Se at 2.31 Å
Se ×4 at 0.7312 0.7312 0.7312; neighbours 1 Ni at 2.31 Å, 3 Cu at 2.44 Å, 1 Na at 2.68 Å
Volume 191.7 Å³ per formula unit, formation energy -272 kJ/mol
Same arrangement of atoms: SrCu3GaSe4, MgCu3ScSe4, MgCu3GaSe4, SrCu3InSe4

---

Na3CuO2
Space group P4_2/mnm (No. 136), 24 atoms in the conventional cell
Cell: a = 9.413 Å, c = 4.536 Å
Na ×8 at 0.1515 0.4800 0.5000; neighbours 4 O at 2.31–2.41 Å
Na ×4 at 0.3506 0.6494 0.0000; neighbours 2 O at 2.23 Å
Cu ×4 at 0.6695 0.6695 0.0000; neighbours 2 O at 1.80 Å
O ×8 at 0.8016 0.5317 0.0000; neighbours 1 Cu at 1.80 Å, 5 Na at 2.23–2.41 Å
Volume 100.5 Å³ per formula unit, formation energy -764 kJ/mol
Same arrangement of atoms: Na3AuO2, Na3NiO2, Na3CoO2

---

Na3CuO2
Space group P2_1/c (No. 14), 24 atoms in the conventional cell
Cell: a = 5.777 Å, b = 8.778 Å, c = 7.634 Å, β = 111.74 °
Na ×4 at 0.2547 0.9713 0.9994; neighbours 4 O at 2.21–2.72 Å
Na ×4 at 0.2456 0.5301 0.8742; neighbours 3 O at 2.26–2.46 Å
Na ×4 at 0.7427 0.7149 0.8111; neighbours 4 O at 2.37–2.74 Å
Cu ×4 at 0.7939 0.3212 0.8280; neighbours 2 O at 1.78 Å
O ×4 at 0.0249 0.1755 0.8833; neighbours 1 Cu at 1.78 Å, 5 Na at 2.21–2.48 Å
O ×4 at 0.5599 0.4663 0.7802; neighbours 1 Cu at 1.79 Å, 6 Na at 2.26–2.74 Å
Volume 89.9 Å³ per formula unit, formation energy -760 kJ/mol

# Relaxed crystal structure (±0.7 kcal/mol per atom)

### Na2Cu3O4
Space group Immm (No. 71), 18 atoms in the conventional cell
Cell: a = 2.907 Å, b = 5.322 Å, c = 12.619 Å
Na ×4 at 0.0000 0.5000 0.7966
Cu ×4 at 0.0000 0.0000 0.8982
Cu ×2 at 0.0000 0.0000 0.5000
O ×8 at 0.0000 0.2576 0.6134
Volume 97.6 Å³ per formula unit, formation energy -221 kcal/mol